# Crystal structures (calculated, machine-learned potential, ±5 kJ/mol per atom)

### H3AsTeNF11
Space group P-1 (No. 2), 102 atoms in the conventional cell
Cell: a = 6.641 Å, b = 10.857 Å, c = 16.777 Å, α = 90.06 °, β = 90.12 °, γ = 105.63 °
Te ×2 at 0.1653 0.3418 0.7494; neighbours 5 F at 1.81–1.82 Å, 1 N at 2.05 Å
Te ×2 at 0.3305 0.6659 0.4999; neighbours 5 F at 1.81–1.82 Å, 1 N at 2.04 Å
Te ×2 at 0.6698 0.3348 0.9991; neighbours 5 F at 1.81–1.82 Å, 1 N at 2.04 Å
As ×1 at 0.0000 0.0000 0.5000; neighbours 6 F at 1.71–1.75 Å
As ×1 at 0.0000 0.0000 0.0000; neighbours 6 F at 1.71–1.74 Å
As ×2 at 0.1675 0.3069 0.2501; neighbours 6 F at 1.71–1.74 Å
As ×2 at 0.4995 0.0141 0.7529; neighbours 6 F at 1.71–1.74 Å
H ×2 at 0.1489 0.1047 0.7211; neighbours 1 N at 1.03 Å
H ×2 at 0.0084 0.1122 0.8035; neighbours 1 N at 1.03 Å
H ×2 at 0.0888 0.8767 0.2882; neighbours 1 N at 1.03 Å
H ×2 at 0.4941 0.8057 0.6198; neighbours 1 N at 1.03 Å
H ×2 at 0.5065 0.1969 0.1193; neighbours 1 N at 1.03 Å
H ×2 at 0.2321 0.7736 0.6251; neighbours 1 N at 1.04 Å
H ×2 at 0.7685 0.2292 0.1251; neighbours 1 N at 1.04 Å
H ×2 at 0.3646 0.8884 0.5629; neighbours 1 N at 1.03 Å
H ×2 at 0.6358 0.1134 0.0633; neighbours 1 N at 1.03 Å
N ×2 at 0.0434 0.1476 0.7467; neighbours 3 H at 1.03 Å, 1 Te at 2.05 Å
N ×2 at 0.3600 0.8008 0.5874; neighbours 3 H at 1.03 Å, 1 Te at 2.04 Å
N ×2 at 0.6406 0.2015 0.0872; neighbours 3 H at 1.03 Å, 1 Te at 2.04 Å
F ×2 at 0.2727 0.5133 0.7514; neighbours 1 Te at 1.81 Å
F ×2 at 0.3486 0.3249 0.6723; neighbours 1 Te at 1.82 Å
F ×2 at 0.6529 0.6801 0.1741; neighbours 1 Te at 1.82 Å
F ×2 at 0.9782 0.3552 0.6725; neighbours 1 Te at 1.82 Å
F ×2 at 0.0226 0.6493 0.1735; neighbours 1 Te at 1.82 Å
F ×2 at 0.3623 0.7905 0.4250; neighbours 1 Te at 1.82 Å
F ×2 at 0.6382 0.2087 0.9250; neighbours 1 Te at 1.82 Å
F ×2 at 0.2996 0.5463 0.5785; neighbours 1 Te at 1.82 Å
F ×2 at 0.7006 0.4557 0.0771; neighbours 1 Te at 1.82 Å
F ×2 at 0.0492 0.6458 0.5002; neighbours 1 Te at 1.82 Å
F ×2 at 0.9512 0.3553 0.0000; neighbours 1 Te at 1.82 Å
F ×2 at 0.6119 0.6885 0.5021; neighbours 1 Te at 1.82 Å
F ×2 at 0.3883 0.3121 0.0009; neighbours 1 Te at 1.82 Å
F ×2 at 0.3017 0.5433 0.4244; neighbours 1 Te at 1.81 Å
F ×2 at 0.6980 0.4560 0.9229; neighbours 1 Te at 1.81 Å
F ×2 at 0.9696 0.8799 0.5685; neighbours 1 As at 1.71 Å
F ×2 at 0.0315 0.1233 0.0663; neighbours 1 As at 1.71 Å
F ×2 at 0.2693 0.0174 0.5006; neighbours 1 As at 1.75 Å
F ×2 at 0.7312 0.9821 0.0006; neighbours 1 As at 1.74 Å
F ×2 at 0.0289 0.1104 0.5759; neighbours 1 As at 1.72 Å
F ×2 at 0.9734 0.8930 0.0780; neighbours 1 As at 1.73 Å
F ×2 at 0.0588 0.1451 0.2494; neighbours 1 As at 1.71 Å
F ×2 at 0.9900 0.3225 0.3230; neighbours 1 As at 1.74 Å
F ×2 at 0.0100 0.6762 0.8229; neighbours 1 As at 1.74 Å
F ×2 at 0.3426 0.2909 0.3231; neighbours 1 As at 1.73 Å
F ×2 at 0.6576 0.7078 0.8231; neighbours 1 As at 1.73 Å
F ×2 at 0.2705 0.4688 0.2508; neighbours 1 As at 1.71 Å
F ×2 at 0.6189 0.1751 0.7528; neighbours 1 As at 1.71 Å
F ×2 at 0.3273 0.0354 0.6794; neighbours 1 As at 1.74 Å
F ×2 at 0.6736 0.9673 0.1755; neighbours 1 As at 1.71 Å
F ×2 at 0.6690 0.9952 0.6785; neighbours 1 As at 1.73 Å
F ×2 at 0.3305 0.0090 0.1751; neighbours 1 As at 1.72 Å
F ×2 at 0.3832 0.8522 0.7501; neighbours 1 As at 1.72 Å
Volume 194.1 Å³ per formula unit, formation energy -2949 kJ/mol

### H3AsOF6
Space group P-1 (No. 2), 22 atoms in the conventional cell
Cell: a = 4.808 Å, b = 6.374 Å, c = 7.496 Å, α = 86.56 °, β = 85.09 °, γ = 79.96 °
As ×2 at 0.4572 0.7641 0.7569; neighbours 6 F at 1.70–1.74 Å
H ×2 at 0.1006 0.3698 0.7296; neighbours 1 O at 0.99 Å
H ×2 at 0.0490 0.1372 0.6757; neighbours 1 O at 0.99 Å
H ×2 at 0.8848 0.2443 0.8549; neighbours 1 O at 0.99 Å
O ×2 at 0.9623 0.2722 0.7312; neighbours 3 H at 0.99 Å
F ×2 at 0.3359 0.5274 0.7336; neighbours 1 As at 1.73 Å
F ×2 at 0.1999 0.8940 0.6194; neighbours 1 As at 1.74 Å
F ×2 at 0.2060 0.8184 0.9371; neighbours 1 As at 1.74 Å
F ×2 at 0.5615 0.0037 0.7797; neighbours 1 As at 1.71 Å
F ×2 at 0.6982 0.6365 0.8987; neighbours 1 As at 1.71 Å
F ×2 at 0.6910 0.7107 0.5748; neighbours 1 As at 1.70 Å
Volume 112.6 Å³ per formula unit, formation energy -2028 kJ/mol

### TcH2AsO2F10
Space group P2_1/c (No. 14), 64 atoms in the conventional cell
Cell: a = 5.021 Å, b = 8.021 Å, c = 19.963 Å, β = 96.73 °
Tc ×4 at 0.9105 0.0944 0.1469; neighbours 2 O at 1.65 Å, 4 F at 1.82–2.23 Å
As ×4 at 0.1949 0.6626 0.1337; neighbours 6 F at 1.70–1.82 Å
H ×4 at 0.2114 0.2529 0.0462; neighbours 1 F at 0.97 Å
H ×4 at 0.4921 0.3334 0.9877; neighbours 1 F at 0.95 Å
O ×4 at 0.8090 0.2838 0.1636; neighbours 1 Tc at 1.65 Å
O ×4 at 0.8208 0.9828 0.2097; neighbours 1 Tc at 1.65 Å
F ×4 at 0.2691 0.1185 0.1730; neighbours 1 Tc at 1.83 Å
F ×4 at 0.6499 0.0357 0.0798; neighbours 1 Tc at 1.82 Å
F ×4 at 0.0538 0.1873 0.0522; neighbours 1 H at 0.97 Å, 1 Tc at 2.23 Å
F ×4 at 0.4523 0.3432 0.0329; neighbours 1 H at 0.95 Å
F ×4 at 0.9289 0.6453 0.1790; neighbours 1 As at 1.70 Å
F ×4 at 0.0104 0.5852 0.0636; neighbours 1 As at 1.70 Å
F ×4 at 0.3173 0.4714 0.1568; neighbours 1 As at 1.70 Å
F ×4 at 0.3748 0.7597 0.2001; neighbours 1 As at 1.70 Å
F ×4 at 0.4568 0.7011 0.0860; neighbours 1 As at 1.74 Å
F ×4 at 0.0709 0.8674 0.1057; neighbours 1 As at 1.82 Å, 1 Tc at 2.19 Å
Volume 199.6 Å³ per formula unit, formation energy -2941 kJ/mol

### PbHAs2F13
Space group Pbcn (No. 60), 136 atoms in the conventional cell
Cell: a = 10.402 Å, b = 15.500 Å, c = 10.943 Å
As ×4 at 0.0000 0.6633 0.2500; neighbours 6 F at 1.69–1.75 Å
As ×4 at 0.0000 0.7595 0.7500; neighbours 6 F at 1.68–1.74 Å
As ×8 at 0.1831 0.9259 0.4190; neighbours 6 F at 1.70–1.73 Å
H ×8 at 0.9992 0.4273 0.0715; neighbours 1 F at 0.94 Å
Pb ×8 at 0.2104 0.8434 0.0407; neighbours 9 F at 2.48–2.82 Å
F ×4 at 0.0000 0.8679 0.7500; neighbours 1 As at 1.68 Å
F ×4 at 0.0000 0.3500 0.2500; neighbours 1 As at 1.70 Å
F ×8 at 0.0182 0.9126 0.4306; neighbours 1 As at 1.73 Å, 1 Pb at 2.63 Å
F ×8 at 0.0629 0.7594 0.8976; neighbours 1 As at 1.74 Å, 1 Pb at 2.55 Å
F ×8 at 0.0650 0.7449 0.1584; neighbours 1 As at 1.75 Å, 1 Pb at 2.51 Å
F ×8 at 0.0672 0.5883 0.1580; neighbours 1 As at 1.69 Å
F ×8 at 0.0871 0.4271 0.0520; neighbours 1 H at 0.94 Å, 1 Pb at 2.48 Å
F ×8 at 0.1373 0.6678 0.3395; neighbours 1 As at 1.73 Å, 1 Pb at 2.72 Å
F ×8 at 0.1542 0.7562 0.6897; neighbours 1 As at 1.74 Å, 1 Pb at 2.65 Å
F ×8 at 0.1624 0.9673 0.8774; neighbours 1 As at 1.73 Å, 1 Pb at 2.67 Å
F ×8 at 0.1537 0.4381 0.4002; neighbours 1 As at 1.72 Å
F ×8 at 0.1732 0.8961 0.2665; neighbours 1 As at 1.73 Å, 1 Pb at 2.63 Å
F ×8 at 0.1907 0.9593 0.5672; neighbours 1 As at 1.70 Å
F ×8 at 0.2049 0.8201 0.4605; neighbours 1 As at 1.72 Å, 1 Pb at 2.82 Å
Volume 220.6 Å³ per formula unit, formation energy -3693 kJ/mol

### TlH2AsF10
Space group P2_1/c (No. 14), 56 atoms in the conventional cell
Cell: a = 5.534 Å, b = 5.606 Å, c = 21.829 Å, β = 94.15 °
Tl ×4 at 0.2558 0.6274 0.7729; neighbours 7 F at 2.07–2.46 Å
As ×4 at 0.9908 0.7306 0.6021; neighbours 6 F at 1.69–1.79 Å
H ×4 at 0.5028 0.7265 0.8957; neighbours 1 F at 0.97 Å
H ×4 at 0.5874 0.7250 0.4887; neighbours 1 F at 0.94 Å
F ×4 at 0.2154 0.6736 0.6607; neighbours 1 As at 1.75 Å, 1 Tl at 2.46 Å
F ×4 at 0.7838 0.5941 0.6453; neighbours 1 As at 1.71 Å
F ×4 at 0.7603 0.8081 0.5484; neighbours 1 As at 1.72 Å
F ×4 at 0.1928 0.8861 0.5635; neighbours 1 As at 1.69 Å
F ×4 at 0.0508 0.4715 0.5667; neighbours 1 As at 1.69 Å
F ×4 at 0.9275 0.0008 0.6420; neighbours 1 As at 1.79 Å, 1 Tl at 2.29 Å
F ×4 at 0.0673 0.3157 0.7372; neighbours 2 Tl at 2.07–2.15 Å
F ×4 at 0.4355 0.9497 0.7510; neighbours 2 Tl at 2.08–2.13 Å
F ×4 at 0.5289 0.6762 0.8543; neighbours 1 H at 0.97 Å, 1 Tl at 2.26 Å
F ×4 at 0.4651 0.6916 0.4576; neighbours 1 H at 0.94 Å
Volume 168.8 Å³ per formula unit, formation energy -2680 kJ/mol

### Hg3As2F12
Space group P2_1/c (No. 14), 34 atoms in the conventional cell
Cell: a = 5.707 Å, b = 8.430 Å, c = 11.329 Å, β = 92.35 °
Hg ×4 at 0.7463 0.7380 0.0702; neighbours 1 F at 2.34 Å, 1 Hg at 2.56 Å
Hg ×2 at 0.5000 0.5000 0.0000; neighbours 2 Hg at 2.56 Å
As ×4 at 0.8024 0.1457 0.1706; neighbours 6 F at 1.71–1.76 Å
F ×4 at 0.9431 0.9725 0.1239; neighbours 1 As at 1.76 Å, 1 Hg at 2.34 Å
F ×4 at 0.0745 0.2269 0.2018; neighbours 1 As at 1.72 Å
F ×4 at 0.8018 0.0705 0.3117; neighbours 1 As at 1.72 Å
F ×4 at 0.6629 0.1859 0.7139; neighbours 1 As at 1.71 Å
F ×4 at 0.8147 0.2807 0.5284; neighbours 1 As at 1.73 Å
F ×4 at 0.5400 0.4447 0.6346; neighbours 1 As at 1.71 Å
Volume 272.3 Å³ per formula unit, formation energy -3216 kJ/mol